Relaxed crystal structures (computed, ±1.2 kcal/mol per atom)

Fe10O11F9
Space group P1 (No. 1), 30 atoms in the conventional cell
Cell: a = 4.621 Å, b = 4.622 Å, c = 14.999 Å, α = 90.13 °, β = 90.12 °, γ = 93.37 °
Fe ×1 at 0.9953 0.0146 0.2058
Fe ×1 at 0.0009 0.9989 0.0017
Fe ×1 at 0.9837 0.0059 0.7923
Fe ×1 at 0.0037 0.0552 0.5983
Fe ×1 at 0.9462 0.9959 0.4011
Fe ×1 at 0.4973 0.5031 0.0989
Fe ×1 at 0.5098 0.4656 0.7085
Fe ×1 at 0.4968 0.5035 0.9006
Fe ×1 at 0.5196 0.4809 0.4999
Fe ×1 at 0.5356 0.4878 0.2923
O ×1 at 0.8075 0.1973 0.6988
O ×1 at 0.8021 0.1990 0.4990
O ×1 at 0.8048 0.1901 0.2988
O ×1 at 0.6996 0.6968 0.1909
O ×1 at 0.6933 0.6976 0.0054
O ×1 at 0.6993 0.6968 0.8043
O ×1 at 0.6792 0.6820 0.3981
O ×1 at 0.3080 0.3081 0.1923
O ×1 at 0.3021 0.3066 0.0057
O ×1 at 0.2976 0.2917 0.8062
O ×1 at 0.3180 0.3218 0.6001
F ×1 at 0.8073 0.1948 0.0996
F ×1 at 0.8039 0.1930 0.9038
F ×1 at 0.7174 0.7061 0.6002
F ×1 at 0.2954 0.2830 0.3972
F ×1 at 0.1919 0.8122 0.1013
F ×1 at 0.2045 0.8051 0.6974
F ×1 at 0.1893 0.8057 0.9030
F ×1 at 0.1944 0.7951 0.2998
F ×1 at 0.1954 0.8056 0.4986
Volume 319.7 Å³ per formula unit, formation energy -1375 kcal/mol

MgDyCrS4
Space group Imma (No. 74), 28 atoms in the conventional cell
Cell: a = 7.405 Å, b = 7.610 Å, c = 10.597 Å
Dy ×4 at 0.0000 0.5000 0.5000
Mg ×4 at 0.5000 0.2500 0.3746
Cr ×4 at 0.2500 0.7500 0.2500
S ×8 at 0.5000 0.5325 0.2541
S ×8 at 0.7498 0.7500 0.4802
Volume 149.3 Å³ per formula unit, formation energy -260 kcal/mol

CuH4C2N2S2Cl
Space group Pbca (No. 61), 96 atoms in the conventional cell
Cell: a = 6.784 Å, b = 11.320 Å, c = 15.578 Å
Cu ×8 at 0.1103 0.2541 0.6685
H ×8 at 0.0180 0.4296 0.9077
H ×8 at 0.0730 0.4215 0.7973
H ×8 at 0.1406 0.0713 0.9182
H ×8 at 0.1501 0.0881 0.0307
C ×8 at 0.1624 0.2832 0.8703
C ×8 at 0.1628 0.2389 0.9616
S ×8 at 0.2630 0.1977 0.7926
S ×8 at 0.1677 0.3375 0.0422
N ×8 at 0.0790 0.3857 0.8576
N ×8 at 0.1613 0.1239 0.9706
Cl ×8 at 0.0866 0.4589 0.6618
Volume 149.5 Å³ per formula unit, formation energy -59 kcal/mol

Mg6CeV
Space group Amm2 (No. 38), 16 atoms in the conventional cell
Cell: a = 5.057 Å, b = 6.447 Å, c = 11.559 Å
Ce ×2 at 0.0000 0.0000 0.6833
Mg ×4 at 0.5000 0.2540 0.5736
Mg ×2 at 0.5000 0.5000 0.8251
Mg ×4 at 0.0000 0.7578 0.9238
Mg ×2 at 0.0000 0.5000 0.6612
V ×2 at 0.5000 0.0000 0.8355
Volume 188.4 Å³ per formula unit, formation energy 34 kcal/mol

Relaxed crystal structures (±5 kJ/mol per atom)

### LiAg2F4
Space group Ccce (No. 68), 56 atoms in the conventional cell, origin choice 2
Cell: a = 10.897 Å, b = 11.363 Å, c = 6.134 Å
Li ×8 at 0.2500 0.0000 0.5248; neighbours 4 F at 1.82–1.97 Å
Ag ×8 at 0.8438 0.2500 0.2500; neighbours 6 F at 2.34–2.52 Å
Ag ×8 at 0.5000 0.5983 0.7500; neighbours 4 F at 2.06–2.08 Å
F ×16 at 0.5942 0.4116 0.5397; neighbours 1 Li at 1.97 Å, 2 Ag at 2.06–2.34 Å
F ×16 at 0.6669 0.3665 0.0978; neighbours 1 Li at 1.82 Å, 3 Ag at 2.08–2.52 Å
Volume 94.9 Å³ per formula unit, formation energy -1099 kJ/mol

### Li2V2H6P4O17
Space group P-1 (No. 2), 62 atoms in the conventional cell
Cell: a = 8.809 Å, b = 8.919 Å, c = 9.057 Å, α = 62.72 °, β = 89.57 °, γ = 79.46 °
Li ×2 at 0.2343 0.0752 0.8489; neighbours 4 O at 2.04–2.11 Å
Li ×2 at 0.6701 0.5261 0.2549; neighbours 4 O at 1.96–2.14 Å
V ×2 at 0.1321 0.2487 0.2943; neighbours 6 O at 1.94–2.08 Å
V ×2 at 0.6284 0.2669 0.7856; neighbours 6 O at 1.95–2.09 Å
P ×2 at 0.4132 0.1353 0.0951; neighbours 4 O at 1.51–1.58 Å
P ×2 at 0.9009 0.1613 0.5901; neighbours 4 O at 1.52–1.58 Å
P ×2 at 0.4317 0.3060 0.4502; neighbours 4 O at 1.51–1.59 Å
P ×2 at 0.1395 0.6478 0.0067; neighbours 4 O at 1.51–1.58 Å
H ×2 at 0.9697 0.0531 0.2013; neighbours 1 O at 1.00 Å
H ×2 at 0.5729 0.0839 0.2966; neighbours 1 O at 0.99 Å
H ×2 at 0.6536 0.1097 0.5049; neighbours 1 O at 0.99 Å
H ×2 at 0.6952 0.5599 0.9824; neighbours 1 O at 0.99 Å
H ×2 at 0.1620 0.3630 0.6133; neighbours 1 O at 0.97 Å
H ×2 at 0.0688 0.4010 0.7444; neighbours 1 O at 0.98 Å
O ×2 at 0.3364 0.0015 0.0846; neighbours 1 P at 1.51 Å, 1 Li at 2.08 Å, 1 V at 2.09 Å
O ×2 at 0.5691 0.0431 0.2120; neighbours 1 H at 0.99 Å, 1 P at 1.58 Å, 1 Li at 2.07 Å
O ×2 at 0.3135 0.2410 0.1656; neighbours 1 P at 1.52 Å, 1 V at 1.98 Å
O ×2 at 0.8295 0.0185 0.5879; neighbours 1 P at 1.53 Å, 1 V at 2.08 Å
O ×2 at 0.0389 0.0706 0.7325; neighbours 1 H at 1.00 Å, 1 P at 1.58 Å, 1 Li at 2.04 Å
O ×2 at 0.9933 0.2392 0.1279; neighbours 1 P at 1.53 Å, 1 V at 1.99 Å
O ×2 at 0.5557 0.1636 0.4309; neighbours 1 H at 0.99 Å, 1 P at 1.59 Å
O ×2 at 0.2750 0.2558 0.4562; neighbours 1 P at 1.52 Å, 1 V at 1.97 Å
O ×2 at 0.7415 0.4443 0.0730; neighbours 1 H at 0.99 Å, 1 P at 1.58 Å, 1 Li at 2.14 Å
O ×2 at 0.0869 0.5123 0.1614; neighbours 1 P at 1.51 Å, 1 V at 2.05 Å
O ×2 at 0.9634 0.2693 0.4267; neighbours 1 P at 1.52 Å, 1 V at 1.94 Å
O ×2 at 0.4707 0.3039 0.6132; neighbours 1 P at 1.51 Å, 1 V at 1.97 Å
O ×2 at 0.4423 0.4738 0.2980; neighbours 1 P at 1.52 Å, 1 V at 2.05 Å, 1 Li at 2.14 Å
O ×2 at 0.7828 0.2855 0.6254; neighbours 1 P at 1.52 Å, 1 V at 1.95 Å
O ×2 at 0.1691 0.3469 0.7265; neighbours 2 H at 0.97 Å, 2 Li at 2.02–2.11 Å
O ×2 at 0.4529 0.2623 0.9252; neighbours 1 P at 1.52 Å, 1 Li at 1.96 Å, 1 V at 1.98 Å
O ×2 at 0.7842 0.2296 0.9596; neighbours 1 P at 1.52 Å, 1 V at 1.96 Å
Volume 309.7 Å³ per formula unit, formation energy -6523 kJ/mol

### CaBiSbO5
Space group Pbca (No. 61), 64 atoms in the conventional cell
Cell: a = 5.390 Å, b = 16.315 Å, c = 10.545 Å
Ca ×8 at 0.5340 0.9351 0.8707; neighbours 7 O at 2.30–2.49 Å
Bi ×8 at 0.9808 0.7322 0.3583; neighbours 5 O at 2.11–2.41 Å
Sb ×8 at 0.0029 0.0869 0.8722; neighbours 5 O at 1.87–2.25 Å
O ×8 at 0.8802 0.1880 0.8061; neighbours 1 Sb at 1.91 Å, 2 Bi at 2.29–2.41 Å
O ×8 at 0.2341 0.5396 0.5206; neighbours 1 Sb at 1.87 Å, 2 Ca at 2.30–2.40 Å
O ×8 at 0.2716 0.6597 0.2688; neighbours 2 Bi at 2.11–2.18 Å, 2 Ca at 2.36–2.49 Å
O ×8 at 0.7477 0.0306 0.7269; neighbours 2 Sb at 1.92–2.25 Å, 2 Ca at 2.42–2.46 Å
O ×8 at 0.2123 0.3612 0.4945; neighbours 1 Sb at 1.91 Å, 1 Ca at 2.31 Å, 1 Bi at 2.41 Å
Volume 115.9 Å³ per formula unit, formation energy -1514 kJ/mol

### Ho2Cl2O
Space group P-3m1 (No. 164), 5 atoms in the conventional cell
Cell: a = 3.544 Å, c = 9.011 Å
Ho ×2 at 0.6667 0.3333 0.1383; neighbours 3 O at 2.40 Å, 3 Cl at 2.70 Å
Cl ×2 at 0.6667 0.3333 0.6671; neighbours 3 Ho at 2.70 Å
O ×1 at 0.0000 0.0000 0.0000; neighbours 6 Ho at 2.40 Å
Volume 98.0 Å³ per formula unit, formation energy -1239 kJ/mol